# Crystal structures (computed, from a machine-learned potential, ±0.05 eV per atom)

CsEuPO4
Space group Pnma (No. 62), 28 atoms in the conventional cell
Cell: a = 7.872 Å, b = 5.459 Å, c = 10.465 Å
Cs ×4 at 0.6298 0.7500 0.4293; neighbours 11 O at 2.87–3.67 Å
Eu ×4 at 0.0320 0.7500 0.6751; neighbours 8 O at 2.44–2.87 Å
P ×4 at 0.6951 0.7500 0.1079; neighbours 4 O at 1.54 Å
O ×8 at 0.7495 0.9839 0.1802; neighbours 1 P at 1.54 Å, 2 Eu at 2.65–2.71 Å, 3 Cs at 3.05–3.45 Å
O ×4 at 0.5000 0.7500 0.0924; neighbours 1 P at 1.54 Å, 3 Eu at 2.81–2.87 Å, 2 Cs at 2.92–3.67 Å
O ×4 at 0.2724 0.7500 0.5276; neighbours 1 P at 1.54 Å, 1 Eu at 2.44 Å, 3 Cs at 2.87–3.00 Å
Volume 112.4 Å³ per formula unit, formation energy -20.52 eV per formula unit

Y3Cu2Ga4
Space group P3m1 (No. 156), 18 atoms in the conventional cell
Cell: a = 4.294 Å, c = 22.008 Å
Y ×1 at 0.6667 0.3333 0.2571; neighbours 3 Cu at 2.91 Å, 9 Ga at 2.95–3.35 Å, 8 Y at 3.44–4.29 Å
Y ×1 at 0.6667 0.3333 0.5877; neighbours 3 Cu at 2.89 Å, 9 Ga at 2.95–3.34 Å, 8 Y at 3.44–4.29 Å
Y ×1 at 0.6667 0.3333 0.9210; neighbours 6 Cu at 2.95–3.12 Å, 6 Ga at 2.99–3.37 Å, 8 Y at 3.50–4.29 Å
Y ×1 at 0.6667 0.3333 0.0800; neighbours 6 Cu at 2.95–3.12 Å, 6 Ga at 2.98–3.38 Å, 8 Y at 3.50–4.29 Å
Y ×1 at 0.6667 0.3333 0.4134; neighbours 9 Ga at 2.95–3.34 Å, 3 Cu at 3.13 Å, 8 Y at 3.44–4.29 Å
Y ×1 at 0.6667 0.3333 0.7438; neighbours 9 Ga at 2.96–3.34 Å, 3 Cu at 3.15 Å, 8 Y at 3.44–4.29 Å
Ga ×1 at 0.3333 0.6667 0.3408; neighbours 3 Cu at 2.50 Å, 6 Y at 2.95–3.09 Å
Ga ×1 at 0.3333 0.6667 0.6706; neighbours 3 Cu at 2.50 Å, 6 Y at 2.96–3.08 Å
Ga ×1 at 0.3333 0.6667 0.1549; neighbours 3 Ga at 2.56 Å, 6 Y at 2.98–3.35 Å
Ga ×1 at 0.3333 0.6667 0.4863; neighbours 3 Ga at 2.56 Å, 6 Y at 2.95–3.34 Å
Ga ×1 at 0.3333 0.6667 0.8170; neighbours 3 Ga at 2.56 Å, 6 Y at 2.96–3.37 Å
Ga ×1 at 0.0000 0.0000 0.1843; neighbours 3 Ga at 2.56 Å, 6 Y at 2.95–3.38 Å, 1 Cu at 3.13 Å
Ga ×1 at 0.0000 0.0000 0.5150; neighbours 3 Ga at 2.56 Å, 6 Y at 2.95–3.34 Å, 1 Cu at 3.09 Å
Ga ×1 at 0.0000 0.0000 0.8453; neighbours 3 Ga at 2.56 Å, 6 Y at 2.99–3.34 Å
Cu ×1 at 0.0000 0.0000 0.3263; neighbours 4 Ga at 2.50–3.13 Å, 6 Y at 2.91–3.13 Å
Cu ×1 at 0.0000 0.0000 0.6554; neighbours 4 Ga at 2.50–3.09 Å, 6 Y at 2.89–3.15 Å
Cu ×1 at 0.0000 0.0000 0.9937; neighbours 3 Cu at 2.50 Å, 6 Y at 2.95–3.12 Å
Cu ×1 at 0.3333 0.6667 0.0071; neighbours 3 Cu at 2.50 Å, 6 Y at 2.95–3.12 Å
Volume 175.7 Å³ per formula unit, formation energy -5.46 eV per formula unit

Li6NI3
Space group I4/m (No. 87), 20 atoms in the conventional cell
Cell: a = 6.635 Å, c = 9.488 Å
Li ×8 at 0.6172 0.2354 0.0000; neighbours 1 N at 1.92 Å, 3 I at 2.94–2.98 Å
Li ×4 at 0.0000 0.0000 0.7016; neighbours 1 N at 1.91 Å, 5 I at 2.83–3.35 Å
I ×4 at 0.5000 0.0000 0.7500; neighbours 8 Li at 2.94–3.35 Å
I ×2 at 0.5000 0.5000 0.5000; neighbours 6 Li at 2.83–2.98 Å
N ×2 at 0.5000 0.5000 0.0000; neighbours 6 Li at 1.91 Å
Volume 208.9 Å³ per formula unit, formation energy -10.26 eV per formula unit

CeRu2Ge2
Space group I4/mmm (No. 139), 10 atoms in the conventional cell
Cell: a = 4.269 Å, c = 9.934 Å
Ce ×2 at 0.5000 0.5000 0.5000; neighbours 8 Ru at 3.27 Å, 10 Ge at 3.30–3.64 Å, 4 Ce at 4.27 Å
Ge ×4 at 0.5000 0.5000 0.1333; neighbours 4 Ru at 2.43 Å, 1 Ge at 2.65 Å, 5 Ce at 3.30–3.64 Å
Ru ×4 at 0.5000 0.0000 0.2500; neighbours 4 Ge at 2.43 Å, 4 Ru at 3.02 Å, 4 Ce at 3.27 Å
Volume 90.5 Å³ per formula unit, formation energy -3.76 eV per formula unit

ZnCdCu4Sn2S8
Space group P-42m (No. 111), 16 atoms in the conventional cell
Cell: a = 5.478 Å, c = 10.856 Å
Zn ×1 at 0.5000 0.5000 0.5000; neighbours 4 S at 2.37 Å
Cd ×1 at 0.0000 0.0000 0.0000; neighbours 4 S at 2.51 Å
Cu ×4 at 0.5000 0.0000 0.2550; neighbours 4 S at 2.31 Å
Sn ×1 at 0.5000 0.5000 0.0000; neighbours 4 S at 2.40 Å
Sn ×1 at 0.0000 0.0000 0.5000; neighbours 4 S at 2.41 Å
S ×4 at 0.7417 0.7417 0.1388; neighbours 2 Cu at 2.31 Å, 1 Sn at 2.40 Å, 1 Cd at 2.51 Å
S ×4 at 0.2533 0.2533 0.6288; neighbours 2 Cu at 2.31 Å, 1 Zn at 2.37 Å, 1 Sn at 2.41 Å
Volume 325.8 Å³ per formula unit, formation energy -9.50 eV per formula unit

Na3CaGeP3O12
Space group Cc (No. 9), 240 atoms in the conventional cell
Cell: a = 14.617 Å, b = 8.844 Å, c = 21.731 Å, β = 91.28 °
Na ×4 at 0.9417 0.0783 0.4887; neighbours 6 O at 2.20–2.89 Å
Na ×4 at 0.1645 0.8347 0.9140; neighbours 7 O at 2.21–2.87 Å
Na ×4 at 0.8561 0.4843 0.1605; neighbours 7 O at 2.29–2.95 Å
Na ×4 at 0.2946 0.2955 0.2540; neighbours 8 O at 2.29–2.79 Å
Na ×4 at 0.0448 0.3506 0.2648; neighbours 6 O at 2.18–2.75 Å
Na ×4 at 0.8434 0.8402 0.5747; neighbours 8 O at 2.25–3.03 Å
Na ×4 at 0.6857 0.4070 0.5786; neighbours 7 O at 2.27–3.00 Å
Na ×4 at 0.0069 0.2771 0.9097; neighbours 6 O at 2.29–2.49 Å
Na ×4 at 0.2147 0.4308 0.8498; neighbours 6 O at 2.17–2.77 Å
Ca ×4 at 0.0017 0.0343 0.3287; neighbours 8 O at 2.26–2.84 Å
Ca ×4 at 0.1640 0.4118 0.6750; neighbours 7 O at 2.29–2.53 Å
Ca ×4 at 0.8617 0.4744 0.0146; neighbours 7 O at 2.22–3.12 Å
Ge ×4 at 0.0068 0.0661 0.6605; neighbours 6 O at 1.84–1.96 Å
Ge ×4 at 0.1676 0.4596 0.9998; neighbours 6 O at 1.86–1.97 Å
Ge ×4 at 0.8462 0.4238 0.3183; neighbours 5 O at 1.77–1.89 Å
P ×4 at 0.3508 0.6454 0.2314; neighbours 4 O at 1.50–1.61 Å
P ×4 at 0.6739 0.5427 0.2397; neighbours 4 O at 1.48–1.57 Å
P ×4 at 0.9812 0.6784 0.2606; neighbours 4 O at 1.49–1.60 Å
P ×4 at 0.0408 0.7042 0.6068; neighbours 4 O at 1.51–1.58 Å
P ×4 at 0.3224 0.6587 0.5956; neighbours 4 O at 1.50–1.59 Å
P ×4 at 0.1404 0.2144 0.5572; neighbours 4 O at 1.48–1.59 Å
P ×4 at 0.6998 0.6503 0.9195; neighbours 4 O at 1.49–1.56 Å
P ×4 at 0.9881 0.6214 0.9219; neighbours 4 O at 1.49–1.62 Å
P ×4 at 0.3211 0.6464 0.9186; neighbours 4 O at 1.51–1.61 Å
O ×4 at 0.2769 0.5524 0.2604; neighbours 1 P at 1.51 Å, 2 Na at 2.17–2.29 Å, 1 Ca at 2.48 Å
O ×4 at 0.1352 0.1589 0.2830; neighbours 1 P at 1.51 Å, 3 Na at 2.18–2.87 Å, 1 Ca at 2.47 Å
O ×4 at 0.9658 0.7895 0.3111; neighbours 1 P at 1.49 Å, 1 Ca at 2.26 Å, 2 Na at 2.29–2.77 Å
O ×4 at 0.5937 0.5671 0.7229; neighbours 1 P at 1.56 Å, 1 Ge at 1.84 Å, 1 Ca at 2.84 Å
O ×4 at 0.4371 0.4506 0.7188; neighbours 1 P at 1.55 Å, 1 Ge at 1.94 Å, 1 Ca at 2.55 Å
O ×4 at 0.9610 0.2477 0.6964; neighbours 1 P at 1.56 Å, 1 Ge at 1.91 Å, 2 Na at 2.79–2.92 Å
O ×4 at 0.0706 0.6178 0.6636; neighbours 1 P at 1.51 Å, 1 Na at 2.26 Å, 1 Ca at 2.29 Å
O ×4 at 0.2688 0.6018 0.6486; neighbours 1 P at 1.50 Å, 1 Ca at 2.35 Å, 2 Na at 2.48–3.03 Å
O ×4 at 0.7367 0.6526 0.5646; neighbours 1 P at 1.52 Å, 3 Na at 2.29–2.95 Å, 1 Ca at 2.42 Å
O ×4 at 0.2841 0.4142 0.0338; neighbours 1 P at 1.58 Å, 1 Ge at 1.88 Å, 2 Na at 2.50–2.52 Å
O ×4 at 0.1096 0.3155 0.0522; neighbours 1 P at 1.58 Å, 1 Ge at 1.92 Å, 1 Na at 2.33 Å
O ×4 at 0.1481 0.6065 0.0592; neighbours 1 P at 1.59 Å, 1 Ge at 1.86 Å, 1 Ca at 2.53 Å, 1 Na at 2.91 Å
O ×4 at 0.7311 0.5543 0.9722; neighbours 1 P at 1.49 Å, 1 Ca at 2.22 Å, 2 Na at 2.44–2.50 Å
O ×4 at 0.9232 0.6801 0.9681; neighbours 1 P at 1.49 Å, 1 Na at 2.20 Å, 1 Ca at 2.27 Å
O ×4 at 0.8761 0.2267 0.9701; neighbours 1 P at 1.54 Å, 3 Na at 2.38–2.89 Å, 1 Ca at 2.41 Å
O ×4 at 0.9307 0.4867 0.3752; neighbours 1 P at 1.62 Å, 1 Ge at 1.81 Å, 1 Na at 2.48 Å
O ×4 at 0.7801 0.3175 0.3750; neighbours 1 P at 1.56 Å, 1 Ge at 1.84 Å, 1 Na at 2.45 Å
O ×4 at 0.7914 0.7490 0.3669; neighbours 1 P at 1.51 Å, 2 Na at 2.26–2.49 Å
O ×4 at 0.0336 0.2648 0.3812; neighbours 1 P at 1.50 Å, 2 Na at 2.21–2.65 Å, 1 Ca at 2.38 Å
O ×4 at 0.6169 0.4173 0.3865; neighbours 1 P at 1.52 Å, 1 Ca at 2.32 Å, 2 Na at 2.37–2.42 Å
O ×4 at 0.3752 0.4908 0.3969; neighbours 1 P at 1.53 Å, 2 Na at 2.33–2.63 Å, 1 Ca at 2.43 Å
O ×4 at 0.0432 0.8799 0.6190; neighbours 1 P at 1.58 Å, 1 Ge at 1.96 Å, 1 Na at 2.29 Å
O ×4 at 0.4197 0.5776 0.5985; neighbours 1 P at 1.59 Å, 1 Ge at 1.84 Å, 2 Na at 2.41 Å
O ×4 at 0.0910 0.1887 0.6196; neighbours 1 P at 1.57 Å, 1 Ge at 1.88 Å, 1 Ca at 2.53 Å, 1 Na at 3.00 Å
O ×4 at 0.7223 0.3973 0.6856; neighbours 1 P at 1.48 Å, 3 Na at 2.29–2.48 Å
O ×4 at 0.8139 0.7701 0.6766; neighbours 1 P at 1.50 Å, 2 Na at 2.35 Å, 1 Ca at 2.52 Å
O ×4 at 0.0735 0.3997 0.7638; neighbours 1 P at 1.52 Å, 2 Na at 2.25–2.77 Å, 1 Ca at 2.36 Å
O ×4 at 0.1712 0.3122 0.9390; neighbours 1 P at 1.55 Å, 1 Ge at 1.86 Å, 2 Na at 2.31–2.49 Å
O ×4 at 0.0529 0.5050 0.9543; neighbours 1 P at 1.56 Å, 1 Ge at 1.97 Å, 1 Na at 2.33 Å, 1 Ca at 3.12 Å
O ×4 at 0.2253 0.5918 0.9459; neighbours 1 P at 1.61 Å, 1 Ge at 1.87 Å, 2 Na at 2.42–2.53 Å
O ×4 at 0.8331 0.6737 0.0875; neighbours 1 P at 1.50 Å, 2 Na at 2.27–2.33 Å, 1 Ca at 2.41 Å
O ×4 at 0.9464 0.3468 0.0859; neighbours 1 P at 1.51 Å, 2 Na at 2.25–2.44 Å, 1 Ca at 2.26 Å
O ×4 at 0.0867 0.8455 0.0040; neighbours 1 P at 1.48 Å, 2 Na at 2.24–2.29 Å
O ×4 at 0.8950 0.2563 0.2826; neighbours 1 P at 1.61 Å, 1 Ge at 1.82 Å, 1 Na at 2.38 Å, 1 Ca at 2.69 Å
O ×4 at 0.7407 0.4368 0.2769; neighbours 1 P at 1.57 Å, 1 Ge at 1.77 Å
O ×4 at 0.9022 0.5536 0.2614; neighbours 1 P at 1.60 Å, 1 Ge at 1.89 Å, 3 Na at 2.36–2.75 Å
Volume 234.0 Å³ per formula unit, formation energy -51.43 eV per formula unit

PdPS
Space group Pbcn (No. 60), 24 atoms in the conventional cell
Cell: a = 13.350 Å, b = 5.650 Å, c = 5.676 Å
P ×8 at 0.5814 0.8695 0.2180; neighbours 1 S at 2.11 Å, 1 P at 2.20 Å, 2 Pd at 2.28 Å
Pd ×8 at 0.3871 0.7524 0.6603; neighbours 2 P at 2.28 Å, 2 S at 2.35 Å
S ×8 at 0.6533 0.3634 0.9538; neighbours 1 P at 2.11 Å, 2 Pd at 2.35 Å
Volume 53.5 Å³ per formula unit, formation energy -1.47 eV per formula unit

MgTbPd
Space group P-62m (No. 189), 9 atoms in the conventional cell
Cell: a = 7.407 Å, c = 4.035 Å
Tb ×3 at 0.5863 0.0000 0.5000; neighbours 5 Pd at 3.01–3.06 Å, 6 Mg at 3.24–3.34 Å, 6 Tb at 3.87–4.04 Å
Mg ×3 at 0.2436 0.0000 0.0000; neighbours 4 Pd at 2.71–2.86 Å, 2 Mg at 3.13 Å, 6 Tb at 3.24–3.34 Å
Pd ×2 at 0.3333 0.6667 0.0000; neighbours 3 Mg at 2.86 Å, 6 Tb at 3.01 Å
Pd ×1 at 0.0000 0.0000 0.5000; neighbours 6 Mg at 2.71 Å, 3 Tb at 3.06 Å
Volume 63.9 Å³ per formula unit, formation energy -2.04 eV per formula unit